## Crystal structures (calculated, ±0.05 eV/atom)

### Pb5Zr4TiO15
Space group Cm (No. 8), 50 atoms in the conventional cell
Cell: a = 5.909 Å, b = 5.832 Å, c = 20.487 Å, β = 90.62 °
Zr ×2 at 0.4711 0.0000 0.1109; neighbours 6 O at 2.02–2.18 Å
Zr ×2 at 0.4679 0.0000 0.5000; neighbours 6 O at 2.02–2.16 Å
Zr ×2 at 0.4699 0.0000 0.7037; neighbours 6 O at 2.02–2.17 Å
Zr ×2 at 0.4710 0.0000 0.9075; neighbours 6 O at 2.02–2.17 Å
Ti ×2 at 0.4919 0.0000 0.3057; neighbours 6 O at 1.84–2.34 Å
Pb ×2 at 0.0263 0.0000 0.9995; neighbours 9 O at 2.38–3.03 Å
Pb ×2 at 0.0231 0.0000 0.2035; neighbours 9 O at 2.40–3.01 Å
Pb ×2 at 0.0198 0.0000 0.3892; neighbours 9 O at 2.38–2.98 Å
Pb ×2 at 0.0240 0.0000 0.5919; neighbours 9 O at 2.38–3.02 Å
Pb ×2 at 0.0259 0.0000 0.7955; neighbours 9 O at 2.38–3.03 Å
O ×4 at 0.6924 0.2629 0.1195; neighbours 2 Zr at 2.02–2.16 Å, 3 Pb at 2.43–3.01 Å
O ×4 at 0.6832 0.2488 0.3107; neighbours 2 Ti at 1.84–2.34 Å, 3 Pb at 2.39–2.93 Å
O ×4 at 0.6880 0.2638 0.5086; neighbours 2 Zr at 2.02–2.16 Å, 3 Pb at 2.40–3.02 Å
O ×4 at 0.6892 0.2643 0.7121; neighbours 2 Zr at 2.02–2.16 Å, 3 Pb at 2.40–3.03 Å
O ×4 at 0.6904 0.2642 0.9159; neighbours 2 Zr at 2.02–2.16 Å, 3 Pb at 2.41–3.03 Å
O ×2 at 0.4279 0.0000 0.0123; neighbours 2 Zr at 2.03–2.17 Å, 3 Pb at 2.38–2.99 Å
O ×2 at 0.4264 0.0000 0.2166; neighbours 1 Ti at 1.86 Å, 1 Zr at 2.18 Å, 3 Pb at 2.40–2.98 Å
O ×2 at 0.4215 0.0000 0.4009; neighbours 1 Ti at 2.00 Å, 1 Zr at 2.04 Å, 3 Pb at 2.38–2.98 Å
O ×2 at 0.4253 0.0000 0.6048; neighbours 2 Zr at 2.04–2.16 Å, 3 Pb at 2.38–2.99 Å
O ×2 at 0.4264 0.0000 0.8086; neighbours 2 Zr at 2.04–2.17 Å, 3 Pb at 2.38–2.99 Å
Volume 353.0 Å³ per formula unit, formation energy -2.635 eV/atom

### LiBa6IrNb2Cl2O12
Space group C2/m (No. 12), 48 atoms in the conventional cell
Cell: a = 10.424 Å, b = 5.842 Å, c = 15.001 Å, β = 94.41 °
Ba ×4 at 0.8200 0.5000 0.3643; neighbours 3 O at 2.55 Å, 4 Cl at 3.17–3.54 Å
Ba ×4 at 0.8566 0.5000 0.7834; neighbours 9 O at 2.52–3.13 Å, 1 Cl at 3.10 Å
Ba ×4 at 0.7169 0.0000 0.9027; neighbours 10 O at 2.73–3.11 Å
Li ×2 at 0.0000 0.5000 0.0000; neighbours 4 O at 2.03 Å
Nb ×4 at 0.5322 0.5000 0.8187; neighbours 6 O at 1.89–2.19 Å, 1 Ir at 2.77 Å
Ir ×2 at 0.5000 0.5000 0.0000; neighbours 6 O at 2.05–2.10 Å, 2 Nb at 2.77 Å
Cl ×4 at 0.6556 0.0000 0.4240; neighbours 5 Ba at 3.10–3.54 Å
O ×8 at 0.9536 0.2516 0.9082; neighbours 1 Li at 2.03 Å, 1 Ir at 2.05 Å, 1 Nb at 2.19 Å, 3 Ba at 2.52–3.11 Å
O ×8 at 0.6141 0.7398 0.7605; neighbours 1 Nb at 1.89 Å, 4 Ba at 2.55–3.13 Å
O ×4 at 0.8663 0.0000 0.7564; neighbours 1 Nb at 1.90 Å, 4 Ba at 2.55–2.95 Å
O ×4 at 0.8346 0.0000 0.0717; neighbours 1 Nb at 2.07 Å, 1 Ir at 2.10 Å, 4 Ba at 2.73–3.06 Å
Volume 455.4 Å³ per formula unit, formation energy -2.794 eV/atom

### Li3VSi2O7
Space group Pnma (No. 62), 52 atoms in the conventional cell
Cell: a = 8.873 Å, b = 12.216 Å, c = 4.919 Å
Li ×8 at 0.8287 0.5946 0.5268; neighbours 3 O at 1.93–2.05 Å
Li ×4 at 0.5168 0.7500 0.5187; neighbours 5 O at 2.05–2.17 Å
V ×4 at 0.5000 0.5000 0.5000; neighbours 6 O at 1.93–2.12 Å
Si ×8 at 0.8176 0.1310 0.5043; neighbours 4 O at 1.61–1.66 Å
O ×8 at 0.3606 0.6285 0.5700; neighbours 1 Si at 1.62 Å, 1 V at 2.03 Å, 2 Li at 2.05 Å
O ×4 at 0.1147 0.7500 0.6048; neighbours 2 Si at 1.66 Å, 1 Li at 2.05 Å
O ×8 at 0.1063 0.5338 0.6679; neighbours 1 Si at 1.61 Å, 1 Li at 1.93 Å, 1 V at 1.93 Å
O ×8 at 0.3572 0.1194 0.6769; neighbours 1 Si at 1.61 Å, 2 Li at 1.95–2.17 Å, 1 V at 2.12 Å
Volume 133.3 Å³ per formula unit, formation energy -2.783 eV/atom

### SrCa7Mn5Ti3O20
Space group P1 (No. 1), 144 atoms in the conventional cell
Cell: a = 11.069 Å, b = 11.156 Å, c = 15.301 Å, α = 89.73 °, β = 88.97 °, γ = 88.73 °
Sr: neighbours 7 to 9 O at 2.35–3.36 Å
Ca: neighbours 6 to 9 O at 2.19–3.14 Å
Ti: neighbours 4 to 6 O at 1.75–2.48 Å
Mn: neighbours 4 to 6 O at 1.82–2.50 Å
O: neighbours 0 to 2 Mn at 1.82–2.50 Å, 0 to 4 Ca at 2.19–3.14 Å, 0 to 2 Sr at 2.35–3.36 Å, 0 to 2 Ti at 1.75–2.48 Å
Volume 472.2 Å³ per formula unit, formation energy -2.882 eV/atom

### Mn2CrV3P6O24
Space group R3 (No. 146), 108 atoms in the conventional cell
Cell: a = 8.476 Å, c = 20.713 Å
Mn ×3 at 0.3333 0.6667 0.6665; neighbours 6 O at 2.19 Å
Mn ×3 at 0.3333 0.6667 0.1667; neighbours 6 O at 2.23 Å
V ×3 at 0.3333 0.6667 0.3119; neighbours 6 O at 1.85–1.98 Å
V ×3 at 0.3333 0.6667 0.5253; neighbours 6 O at 1.93–2.02 Å
V ×3 at 0.3333 0.6667 0.0216; neighbours 6 O at 1.84–1.98 Å
Cr ×3 at 0.3333 0.6667 0.8079; neighbours 6 O at 1.92–2.00 Å
P ×9 at 0.2888 0.9976 0.2495; neighbours 4 O at 1.50–1.55 Å
P ×9 at 0.9590 0.6254 0.0837; neighbours 4 O at 1.50–1.55 Å
O ×9 at 0.3414 0.8592 0.9777; neighbours 1 P at 1.54 Å, 1 V at 1.84 Å
O ×9 at 0.4756 0.1697 0.2567; neighbours 1 P at 1.53 Å, 1 V at 2.02 Å, 1 Mn at 2.19 Å
O ×9 at 0.1891 0.9905 0.1889; neighbours 1 P at 1.50 Å, 1 Cr at 1.92 Å
O ×9 at 0.3162 0.8306 0.2475; neighbours 1 P at 1.55 Å, 1 V at 1.98 Å, 1 Mn at 2.23 Å
O ×9 at 0.8657 0.5257 0.1443; neighbours 1 P at 1.50 Å, 1 V at 1.93 Å
O ×9 at 0.9747 0.8127 0.0771; neighbours 1 P at 1.53 Å, 1 Cr at 2.00 Å, 1 Mn at 2.19 Å
O ×9 at 0.1528 0.6513 0.0858; neighbours 1 P at 1.55 Å, 1 V at 1.98 Å, 1 Mn at 2.23 Å
O ×9 at 0.1458 0.6704 0.3558; neighbours 1 P at 1.54 Å, 1 V at 1.85 Å
Volume 429.6 Å³ per formula unit, formation energy -2.511 eV/atom
Same arrangement of atoms: Ni2Fe3WP6O24, CrFe2Ti3P6O24, Co2FeTi3P6O24, Co2Fe3NbP6O24

### Sr5Mn2N6
Space group C2/c (No. 15), 52 atoms in the conventional cell
Cell: a = 10.213 Å, b = 6.584 Å, c = 13.300 Å, β = 101.67 °
Sr ×8 at 0.5639 0.2365 0.4980; neighbours 7 N at 2.61–3.38 Å
Sr ×8 at 0.1587 0.9030 0.2187; neighbours 5 N at 2.50–2.62 Å
Sr ×4 at 0.5000 0.8740 0.2500; neighbours 6 N at 2.53–2.98 Å
Mn ×8 at 0.7734 0.1224 0.0686; neighbours 4 N at 1.80–2.04 Å, 1 Mn at 2.46 Å
N ×8 at 0.9395 0.0424 0.1274; neighbours 1 Mn at 1.80 Å, 5 Sr at 2.50–2.75 Å
N ×8 at 0.6496 0.0394 0.1435; neighbours 1 Mn at 1.84 Å, 5 Sr at 2.53–2.88 Å
N ×8 at 0.2815 0.9317 0.0668; neighbours 2 Mn at 1.81–2.04 Å, 5 Sr at 2.59–3.38 Å
Volume 219.0 Å³ per formula unit, formation energy -0.704 eV/atom

### Cr2H24N9I3
Space group P6_3/mmc (No. 194), 76 atoms in the conventional cell
Cell: a = 7.586 Å, c = 17.571 Å
Cr ×4 at 0.6667 0.3333 0.8249; neighbours 6 N at 2.02–2.11 Å
H ×12 at 0.3962 0.0092 0.7500; neighbours 1 N at 1.02 Å
H ×12 at 0.7771 0.5541 0.9530; neighbours 1 N at 1.02 Å
H ×24 at 0.9476 0.6784 0.8866; neighbours 1 N at 1.02 Å
I ×2 at 0.0000 0.0000 0.7500
I ×4 at 0.6667 0.3333 0.4107
N ×6 at 0.5502 0.1004 0.7500; neighbours 2 H at 1.02 Å, 2 Cr at 2.02 Å
N ×12 at 0.7956 0.5913 0.8966; neighbours 3 H at 1.02 Å, 1 Cr at 2.11 Å
Volume 437.8 Å³ per formula unit, formation energy -0.463 eV/atom

### CeZn2Al2
Space group I4/mmm (No. 139), 10 atoms in the conventional cell
Cell: a = 4.199 Å, c = 10.975 Å
Ce ×2 at 0.5000 0.5000 0.5000; neighbours 8 Zn at 3.21 Å, 8 Al at 3.45 Å, 4 Ce at 4.20 Å
Al ×4 at 0.0000 0.5000 0.2500; neighbours 4 Zn at 2.59 Å, 4 Al at 2.97 Å, 4 Ce at 3.45 Å
Zn ×4 at 0.5000 0.5000 0.1116; neighbours 1 Zn at 2.45 Å, 4 Al at 2.59 Å, 4 Ce at 3.21 Å
Volume 96.8 Å³ per formula unit, formation energy -0.464 eV/atom
Same arrangement of atoms: GdZn2Ga2, EuAg2Ge2, PuAu2Si2, YMn2Si2